Relaxed crystal structures (calculated, ±0.05 eV/atom)

K2LiBO3
Space group C2 (No. 5), 28 atoms in the conventional cell
Cell: a = 8.670 Å, b = 6.039 Å, c = 7.291 Å, β = 102.93 °
K ×4 at 0.1740 0.3364 0.1765; neighbours 8 O at 2.58–3.50 Å
K ×2 at 0.0000 0.8374 0.0000; neighbours 8 O at 2.81–3.35 Å
K ×2 at 0.0000 0.9987 0.5000; neighbours 8 O at 2.66–3.04 Å
Li ×4 at 0.8645 0.5940 0.5316; neighbours 4 O at 1.90–2.00 Å
B ×4 at 0.8525 0.3611 0.2833; neighbours 3 O at 1.37–1.40 Å
O ×4 at 0.9322 0.5638 0.2873; neighbours 1 B at 1.40 Å, 2 Li at 1.96–2.00 Å, 4 K at 2.75–3.04 Å
O ×4 at 0.8703 0.1921 0.1646; neighbours 1 B at 1.37 Å, 6 K at 2.58–3.29 Å
O ×4 at 0.2402 0.3338 0.5844; neighbours 1 B at 1.40 Å, 2 Li at 1.90–1.91 Å, 6 K at 2.66–3.50 Å
Volume 93.0 Å³ per formula unit, formation energy -2.320 eV/atom

---

KCaPrWO6
Space group P1 (No. 1), 40 atoms in the conventional cell
Cell: a = 8.231 Å, b = 8.258 Å, c = 8.259 Å, α = 89.93 °, β = 89.66 °, γ = 89.95 °
K ×1 at 0.4765 0.5003 0.0034; neighbours 11 O at 2.56–3.53 Å
K ×1 at 0.5163 0.0024 0.5002; neighbours 10 O at 2.68–3.02 Å
K ×1 at 0.0161 0.0011 0.5018; neighbours 11 O at 2.66–3.52 Å
K ×1 at 0.9768 0.5067 0.0016; neighbours 11 O at 2.57–3.49 Å
Ca ×1 at 0.9935 0.4916 0.4809; neighbours 7 O at 2.29–3.03 Å
Ca ×1 at 0.4928 0.9850 0.9826; neighbours 7 O at 2.34–3.06 Å
Ca ×1 at 0.0707 0.9972 0.0007; neighbours 8 O at 2.31–2.90 Å
Ca ×1 at 0.5712 0.4987 0.4994; neighbours 8 O at 2.30–2.92 Å
Pr ×1 at 0.7639 0.2456 0.7566; neighbours 6 O at 2.26–2.45 Å
Pr ×1 at 0.2622 0.2536 0.2554; neighbours 6 O at 2.25–2.47 Å
Pr ×1 at 0.2558 0.7354 0.7404; neighbours 6 O at 2.25–2.46 Å
Pr ×1 at 0.7542 0.7611 0.2388; neighbours 6 O at 2.24–2.48 Å
W ×1 at 0.2475 0.7457 0.2563; neighbours 6 O at 1.87–2.00 Å
W ×1 at 0.7525 0.7553 0.7472; neighbours 6 O at 1.87–2.00 Å
W ×1 at 0.7504 0.2487 0.2436; neighbours 6 O at 1.86–2.05 Å
W ×1 at 0.2553 0.2488 0.7490; neighbours 6 O at 1.86–2.04 Å
O ×1 at 0.0198 0.8008 0.1948; neighbours 1 W at 2.00 Å, 1 Pr at 2.24 Å, 1 Ca at 2.32 Å, 2 K at 2.93–3.03 Å
O ×1 at 0.9696 0.7990 0.7982; neighbours 1 W at 1.87 Å, 1 Pr at 2.46 Å, 1 Ca at 2.49 Å, 2 K at 2.94–2.98 Å
O ×1 at 0.9714 0.2007 0.2079; neighbours 1 W at 1.88 Å, 1 Pr at 2.47 Å, 1 Ca at 2.53 Å, 2 K at 2.96–3.05 Å
O ×1 at 0.0288 0.1943 0.8071; neighbours 1 W at 1.97 Å, 1 Pr at 2.26 Å, 1 Ca at 2.31 Å, 2 K at 2.99–3.07 Å
O ×1 at 0.2927 0.7868 0.0228; neighbours 1 W at 1.99 Å, 2 Ca at 2.35–2.53 Å, 1 Pr at 2.39 Å, 2 K at 2.81–3.49 Å
O ×1 at 0.3031 0.1970 0.9861; neighbours 1 W at 2.04 Å, 1 Pr at 2.30 Å, 2 Ca at 2.34–2.53 Å, 1 K at 2.89 Å
O ×1 at 0.6932 0.7260 0.9675; neighbours 1 W at 1.90 Å, 1 Pr at 2.32 Å, 2 K at 2.60–2.97 Å, 1 Ca at 2.70 Å
O ×1 at 0.7169 0.3051 0.0287; neighbours 1 W at 1.86 Å, 1 Pr at 2.33 Å, 2 K at 2.56–2.72 Å
O ×1 at 0.2759 0.9726 0.2843; neighbours 1 W at 1.90 Å, 1 Pr at 2.34 Å, 2 K at 2.68–2.80 Å, 2 Ca at 2.90–3.06 Å
O ×1 at 0.6765 0.0357 0.2075; neighbours 1 W at 1.89 Å, 1 Pr at 2.37 Å, 1 Ca at 2.44 Å, 1 K at 2.76 Å
O ×1 at 0.2893 0.0157 0.7345; neighbours 1 W at 1.95 Å, 1 Pr at 2.33 Å, 2 Ca at 2.67–2.84 Å, 2 K at 2.68–2.97 Å
O ×1 at 0.6860 0.9769 0.7744; neighbours 1 W at 1.92 Å, 1 Pr at 2.31 Å, 1 Ca at 2.34 Å, 2 K at 2.68–3.52 Å
O ×1 at 0.4655 0.7002 0.3007; neighbours 1 W at 1.87 Å, 1 Pr at 2.48 Å, 1 Ca at 2.49 Å, 2 K at 2.96–3.02 Å
O ×1 at 0.5228 0.6938 0.6976; neighbours 1 W at 2.00 Å, 1 Pr at 2.25 Å, 1 Ca at 2.33 Å, 2 K at 3.01–3.02 Å
O ×1 at 0.5257 0.3062 0.3037; neighbours 1 W at 1.97 Å, 1 Pr at 2.25 Å, 1 Ca at 2.30 Å, 2 K at 2.98 Å
O ×1 at 0.4755 0.2908 0.7021; neighbours 1 W at 1.88 Å, 1 Pr at 2.45 Å, 1 Ca at 2.52 Å, 2 K at 2.93–3.03 Å
O ×1 at 0.1733 0.7146 0.4747; neighbours 1 W at 1.92 Å, 1 Pr at 2.31 Å, 1 Ca at 2.36 Å, 1 K at 2.70 Å
O ×1 at 0.1877 0.2813 0.5334; neighbours 1 W at 1.89 Å, 1 Pr at 2.38 Å, 1 Ca at 2.40 Å, 1 K at 2.73 Å
O ×1 at 0.7765 0.7857 0.5200; neighbours 1 W at 1.90 Å, 1 Pr at 2.34 Å, 2 K at 2.66–2.80 Å, 2 Ca at 2.92–3.03 Å
O ×1 at 0.7883 0.2380 0.4761; neighbours 1 W at 1.95 Å, 1 Pr at 2.33 Å, 2 Ca at 2.69–2.80 Å, 2 K at 2.72–2.97 Å
O ×1 at 0.1946 0.5243 0.2247; neighbours 1 W at 1.90 Å, 1 Pr at 2.32 Å, 2 K at 2.58–2.95 Å, 1 Ca at 2.69 Å
O ×1 at 0.7925 0.4890 0.2900; neighbours 1 W at 2.05 Å, 2 Ca at 2.29–2.51 Å, 1 Pr at 2.31 Å, 2 K at 2.82–3.53 Å
O ×1 at 0.2156 0.4634 0.8040; neighbours 1 W at 1.86 Å, 1 Pr at 2.33 Å, 2 K at 2.57–2.73 Å
O ×1 at 0.8030 0.5250 0.7011; neighbours 1 W at 1.98 Å, 1 Pr at 2.37 Å, 2 Ca at 2.41–2.55 Å, 1 K at 2.88 Å
Volume 140.3 Å³ per formula unit, formation energy -2.875 eV/atom

---

Hf2N2O
Space group Pnma (No. 62), 20 atoms in the conventional cell
Cell: a = 5.765 Å, b = 3.086 Å, c = 12.277 Å
Hf ×4 at 0.6686 0.7500 0.2017; neighbours 6 N at 2.16–2.32 Å, 2 O at 2.39–2.50 Å
Hf ×4 at 0.7573 0.2500 0.4515; neighbours 3 O at 2.14–2.51 Å, 4 N at 2.15–2.24 Å
N ×4 at 0.6440 0.2500 0.0639; neighbours 5 Hf at 2.15–2.29 Å
N ×4 at 0.6292 0.7500 0.7809; neighbours 5 Hf at 2.16–2.32 Å
O ×4 at 0.5299 0.7500 0.3945; neighbours 5 Hf at 2.14–2.51 Å
Volume 54.6 Å³ per formula unit, formation energy -2.320 eV/atom

---

Si6C8N2O19
Space group P1 (No. 1), 70 atoms in the conventional cell
Cell: a = 7.412 Å, b = 9.294 Å, c = 13.770 Å, α = 109.26 °, β = 99.32 °, γ = 90.02 °
Si: neighbours 4 O at 1.59–1.96 Å, 0 to 1 C at 2.09 Å
C: neighbours 0 to 1 N at 1.16–1.46 Å, 0 to 3 C at 1.38–1.50 Å, 0 to 2 O at 1.22–1.36 Å, 0 to 1 Si at 2.09 Å
N: neighbours 1 to 3 C at 1.16–1.46 Å
O: neighbours 0 to 2 Si at 1.59–1.96 Å, 0 to 1 C at 1.22–1.36 Å, 0 to 2 O at 1.21–1.28 Å
Volume 441.1 Å³ per formula unit, formation energy -1.080 eV/atom

---

Sr2RuN3
Space group C2/c (No. 15), 48 atoms in the conventional cell
Cell: a = 5.475 Å, b = 11.146 Å, c = 12.381 Å, β = 94.66 °
Sr ×8 at 0.7188 0.2979 0.8563; neighbours 7 N at 2.59–2.91 Å
Sr ×8 at 0.7631 0.1072 0.5758; neighbours 7 N at 2.63–2.79 Å
Ru ×8 at 0.7763 0.4957 0.6685; neighbours 4 N at 1.85–2.00 Å
N ×4 at 0.5000 0.1114 0.7500; neighbours 2 Ru at 2.00 Å, 4 Sr at 2.69 Å
N ×8 at 0.8033 0.3357 0.6308; neighbours 1 Ru at 1.85 Å, 5 Sr at 2.63–2.91 Å
N ×8 at 0.7536 0.4065 0.0432; neighbours 1 Ru at 1.89 Å, 5 Sr at 2.59–2.79 Å
N ×4 at 0.5000 0.4972 0.7500; neighbours 2 Ru at 1.89 Å, 4 Sr at 2.72–2.80 Å
Volume 94.1 Å³ per formula unit, formation energy -0.356 eV/atom

---

NaMnH2C3O7
Space group P2_1/c (No. 14), 56 atoms in the conventional cell
Cell: a = 5.926 Å, b = 15.684 Å, c = 7.125 Å, β = 100.19 °
Na ×4 at 0.0325 0.1798 0.2003; neighbours 7 O at 2.30–2.70 Å
Mn ×4 at 0.7715 0.8970 0.2054; neighbours 6 O at 2.14–2.24 Å
H ×4 at 0.5443 0.6128 0.3452; neighbours 1 O at 0.99 Å
H ×4 at 0.3278 0.0228 0.1436; neighbours 1 O at 0.98 Å
C ×4 at 0.4436 0.7615 0.2462; neighbours 2 O at 1.24–1.26 Å, 1 C at 1.55 Å
C ×4 at 0.2927 0.8425 0.2019; neighbours 2 O at 1.25 Å, 1 C at 1.55 Å
C ×4 at 0.0055 0.5373 0.0714; neighbours 2 O at 1.25 Å, 1 C at 1.54 Å
O ×4 at 0.3149 0.0818 0.0996; neighbours 2 H at 0.98 Å, 1 Mn at 2.17 Å, 1 Na at 2.47 Å
O ×4 at 0.0804 0.8309 0.1591; neighbours 1 C at 1.25 Å, 1 Mn at 2.18 Å, 2 Na at 2.54–2.70 Å
O ×4 at 0.1091 0.5249 0.2382; neighbours 1 C at 1.25 Å, 1 Mn at 2.14 Å, 1 Na at 2.63 Å
O ×4 at 0.0914 0.1052 0.4904; neighbours 1 C at 1.25 Å, 1 Mn at 2.18 Å, 1 Na at 2.35 Å
O ×4 at 0.6519 0.7700 0.2335; neighbours 1 C at 1.26 Å, 1 Mn at 2.14 Å, 1 Na at 2.33 Å
O ×4 at 0.3510 0.6954 0.2917; neighbours 1 C at 1.24 Å, 1 Na at 2.30 Å
O ×4 at 0.3975 0.9123 0.2126; neighbours 1 C at 1.25 Å, 1 Mn at 2.24 Å
Volume 162.9 Å³ per formula unit, formation energy -1.520 eV/atom

* * *

Relaxed crystal structure

### LiMg6Zn
Space group Amm2 (No. 38), 16 atoms in the conventional cell
Cell: a = 4.953 Å, b = 6.277 Å, c = 10.748 Å
Li ×2 at 0.5000 0.5000 0.8339; neighbours 10 Mg at 3.05–3.13 Å
Mg ×4 at 0.5000 0.2482 0.0848; neighbours 8 Mg at 3.06–3.16 Å, 2 Li at 3.10–3.13 Å, 2 Zn at 3.11 Å
Mg ×4 at 0.0000 0.2470 0.9125; neighbours 2 Zn at 3.04 Å, 8 Mg at 3.05–3.18 Å, 2 Li at 3.06 Å
Mg ×2 at 0.0000 0.5000 0.1687; neighbours 10 Mg at 3.05–3.18 Å, 2 Zn at 3.05 Å
Mg ×2 at 0.0000 0.5000 0.6678; neighbours 2 Li at 3.05 Å, 10 Mg at 3.06–3.15 Å
Zn ×2 at 0.5000 0.5000 0.3349; neighbours 10 Mg at 3.04–3.12 Å
Volume 167.1 Å³ per formula unit, formation energy −0.013 eV/atom